Isostructural Sr2Cu2QBi2O8, Q = Sm, Eu, Dy, Ho and Tm, C2/m (No. 12) (computed, ±0.03 eV per atom)

compound: Sr2Cu2SmBi2O8, Sr2Cu2EuBi2O8, Sr2Cu2DyBi2O8, Sr2Cu2HoBi2O8, Sr2Cu2TmBi2O8
a (Å): 30.026, 30.039, 29.953, 29.935, 29.908
b (Å): 3.810, 3.805, 3.798, 3.796, 3.790
c (Å): 3.824, 3.822, 3.804, 3.798, 3.789
β (°): 94.8, 94.7, 94.8, 94.7, 94.7
energy of formation (eV per formula unit): −30.23, −29.32, −30.43, −30.48, −30.48

* * *

Relaxed crystal structures (±0.05 eV per atom)

### SrMg6BiO8
Space group Cm (No. 8), 32 atoms in the conventional cell
Cell: a = 6.011 Å, b = 6.011 Å, c = 10.744 Å, β = 90.15 °
Sr ×2; neighbours 5 O at 2.53–2.63 Å
Mg ×2; neighbours 6 O at 1.95–2.54 Å
Mg ×2; neighbours 6 O at 2.05–2.13 Å
Mg ×4; neighbours 6 O at 2.10–2.24 Å
Mg ×4; neighbours 5 O at 2.00–2.16 Å
Bi ×2; neighbours 5 O at 2.18–2.70 Å
O ×2; neighbours 5 Mg at 1.95–2.13 Å
O ×2; neighbours 5 Mg at 2.16–2.54 Å, 1 Sr at 2.63 Å
O ×2; neighbours 5 Mg at 2.05–2.13 Å, 1 Bi at 2.70 Å
O ×2; neighbours 5 Mg at 2.12 Å
O ×4; neighbours 1 Mg at 2.10 Å, 2 Bi at 2.18 Å, 2 Sr at 2.53 Å
O ×4; neighbours 6 Mg at 2.00–2.24 Å
Volume 194.1 Å³ per formula unit, formation energy -41.00 eV per formula unit

### Na4MgZnSiS2O12
Space group P1 (No. 1), 126 atoms in the conventional cell
Cell: a = 8.912 Å, b = 8.963 Å, c = 21.462 Å, α = 89.05 °, β = 89.62 °, γ = 60.32 °
Na: neighbours 6 to 9 O at 2.26–3.05 Å
Mg: neighbours 6 O at 1.92–2.42 Å
Zn: neighbours 4 to 5 O at 1.88–2.31 Å
Si: neighbours 4 O at 1.61–1.66 Å
S: neighbours 4 O at 1.46–1.49 Å
O: neighbours 0 to 1 Si at 1.61–1.66 Å, 0 to 1 Mg at 1.92–2.42 Å, 1 to 4 Na at 2.26–3.05 Å, 0 to 1 S at 1.46–1.49 Å, 0 to 1 Zn at 1.88–2.31 Å
Volume 248.2 Å³ per formula unit, formation energy -47.00 eV per formula unit

### Mg2YCu9
Space group P6_3/mmc (No. 194), 24 atoms in the conventional cell
Cell: a = 4.987 Å, c = 16.125 Å
Y ×2; neighbours 18 Cu at 2.88–3.23 Å, 2 Mg at 3.49 Å
Mg ×4; neighbours 12 Cu at 2.88–2.93 Å, 3 Mg at 3.07 Å, 1 Y at 3.49 Å
Cu ×2; neighbours 9 Cu at 2.50–2.88 Å, 3 Y at 2.88 Å
Cu ×12; neighbours 7 Cu at 2.46–2.52 Å, 3 Mg at 2.88 Å, 2 Y at 3.23 Å
Cu ×2; neighbours 9 Cu at 2.51–2.88 Å, 3 Y at 2.88 Å
Cu ×2; neighbours 6 Cu at 2.46 Å, 6 Mg at 2.93 Å
Volume 173.7 Å³ per formula unit, formation energy -1.77 eV per formula unit
Same arrangement of atoms: Mg2HoCu9, Mg2TbCu9, Mg2SmCu9, Mg2EuCu9

### MgCo3O7
Space group Pmmn (No. 59), 22 atoms in the conventional cell
Cell: a = 5.196 Å, b = 9.926 Å, c = 5.099 Å
Mg ×2; neighbours 6 O at 2.01–2.14 Å
Co ×4; neighbours 5 O at 1.68–1.99 Å
Co ×2; neighbours 5 O at 1.62–1.84 Å
O ×8; neighbours 3 Co at 1.84–1.99 Å, 1 Mg at 2.14 Å
O ×2; neighbours 1 Co at 1.62 Å
O ×4; neighbours 1 Co at 1.68 Å, 1 Mg at 2.01 Å
Volume 131.5 Å³ per formula unit, formation energy -11.98 eV per formula unit

### CsLiWO4
Space group I-4 (No. 82), 14 atoms in the conventional cell
Cell: a = 5.883 Å, c = 8.116 Å
Cs ×2; neighbours 12 O at 3.12–3.86 Å
Li ×2; neighbours 4 O at 1.90 Å
W ×2; neighbours 4 O at 1.78 Å
O ×8; neighbours 1 W at 1.78 Å, 1 Li at 1.90 Å, 3 Cs at 3.12–3.86 Å
Volume 140.5 Å³ per formula unit, formation energy -16.71 eV per formula unit

### Sr2CaZn2Sn2P4O16
Space group P-1 (No. 2), 27 atoms in the conventional cell
Cell: a = 6.169 Å, b = 7.808 Å, c = 9.152 Å, α = 66.17 °, β = 73.57 °, γ = 76.28 °
Sr ×2; neighbours 7 O at 2.42–2.90 Å
Ca ×1; neighbours 8 O at 2.38–3.10 Å
Zn ×2; neighbours 3 O at 1.96–2.06 Å, 1 Sn at 2.58 Å
Sn ×2; neighbours 3 O at 2.24–2.33 Å, 1 Zn at 2.58 Å
P ×2; neighbours 4 O at 1.53–1.55 Å
P ×2; neighbours 4 O at 1.52–1.60 Å
O ×2; neighbours 1 P at 1.55 Å, 1 Ca at 2.45 Å, 2 Sr at 2.50–2.62 Å
O ×2; neighbours 1 P at 1.55 Å, 1 Zn at 2.06 Å, 2 Sr at 2.46–2.90 Å
O ×2; neighbours 1 P at 1.53 Å, 1 Sn at 2.24 Å, 1 Ca at 2.45 Å
O ×2; neighbours 1 P at 1.54 Å, 1 Zn at 1.96 Å
O ×2; neighbours 1 P at 1.60 Å, 1 Zn at 1.99 Å, 1 Sn at 2.28 Å
O ×2; neighbours 1 P at 1.52 Å, 1 Ca at 2.38 Å, 1 Sr at 2.42 Å
O ×2; neighbours 1 P at 1.54 Å, 1 Sn at 2.33 Å, 1 Sr at 2.79 Å
O ×2; neighbours 1 P at 1.52 Å, 1 Sr at 2.44 Å, 1 Ca at 3.10 Å
Volume 382.9 Å³ per formula unit, formation energy -67.35 eV per formula unit

* * *

SrMg14Bi polymorphs (±7 meV/atom)

A) P-6m2, 396.9 Å³ per formula unit, energy above the lowest 38 meV/atom; a = 6.606 Å, c = 10.503 Å
   Sr: 12 Mg at 3.30–3.36 Å
   Mg: 10 to 12 Mg at 3.17–3.43 Å, 0 to 2 Sr at 3.30–3.36 Å, 0 to 2 Bi at 3.21–3.30 Å
   Bi: 12 Mg at 3.21–3.30 Å

B) Amm2, 393.0 Å³ per formula unit, energy above the lowest 0 meV/atom; a = 10.580 Å, b = 6.444 Å, c = 11.530 Å
   Sr: 2 Bi at 3.22 Å, 10 Mg at 3.30–3.39 Å
   Mg: 8 to 12 Mg at 3.11–3.39 Å, 0 to 2 Bi at 3.19–3.42 Å, 0 to 2 Sr at 3.30–3.39 Å
   Bi: 10 Mg at 3.19–3.42 Å, 2 Sr at 3.22 Å

* * *

Isostructural Sr2JBiO6, J = Pr, Nd, Sm, Eu, Gd and Tm, P2_1/c (No. 14) (±3 kJ/mol per atom)

{"compound": "Sr2PrBiO6", "a (Å)": "5.927", "b (Å)": "6.095", "c (Å)": "10.311", "β (°)": "124.8", "volume per formula unit (Å³)": "152.9", "J–O distance (Å)": "2.32", "formation energy from the elements (kJ/mol)": "-2553"}
{"compound": "Sr2NdBiO6", "a (Å)": "5.918", "b (Å)": "6.077", "c (Å)": "10.289", "β (°)": "124.8", "volume per formula unit (Å³)": "151.8", "J–O distance (Å)": "2.31", "formation energy from the elements (kJ/mol)": "-2563"}
{"compound": "Sr2SmBiO6", "a (Å)": "5.897", "b (Å)": "6.044", "c (Å)": "10.252", "β (°)": "124.9", "volume per formula unit (Å³)": "149.8", "J–O distance (Å)": "2.28", "formation energy from the elements (kJ/mol)": "-2577"}
{"compound": "Sr2EuBiO6", "a (Å)": "5.892", "b (Å)": "6.029", "c (Å)": "10.239", "β (°)": "124.9", "volume per formula unit (Å³)": "149.1", "J–O distance (Å)": "2.27", "formation energy from the elements (kJ/mol)": "-2492"}
{"compound": "Sr2GdBiO6", "a (Å)": "5.884", "b (Å)": "6.015", "c (Å)": "10.225", "β (°)": "124.9", "volume per formula unit (Å³)": "148.3", "J–O distance (Å)": "2.26", "formation energy from the elements (kJ/mol)": "-2588"}
{"compound": "Sr2TmBiO6", "a (Å)": "5.840", "b (Å)": "5.939", "c (Å)": "10.140", "β (°)": "125.0", "volume per formula unit (Å³)": "144.0", "J–O distance (Å)": "2.20", "formation energy from the elements (kJ/mol)": "-2642"}

* * *

Relaxed crystal structure (±0.03 eV/atom)

BiTiP3O12
Space group R3c (No. 161), 102 atoms in the conventional cell
Cell: a = 8.404 Å, c = 23.182 Å
Ti ×6; neighbours 6 O at 1.90–1.95 Å
Bi ×6; neighbours 6 O at 2.04 Å
P ×18; neighbours 4 O at 1.51–1.56 Å
O ×18; neighbours 1 P at 1.56 Å, 1 Bi at 2.05 Å
O ×18; neighbours 1 P at 1.51 Å, 1 Ti at 1.90 Å
O ×18; neighbours 1 P at 1.54 Å, 1 Bi at 2.04 Å
O ×18; neighbours 1 P at 1.51 Å, 1 Ti at 1.95 Å
Volume 236.3 Å³ per formula unit, formation energy -2.249 eV/atom

* * *

Bi2Ti2O7 polymorphs (±7 meV/atom)

1) Cc, 141.5 Å³ per formula unit, relative energy 0 meV/atom
   Ti: 6 O at 1.80–2.27 Å
   Bi: 5 to 6 O at 2.08–2.73 Å
   O: 0 to 2 Ti at 1.80–2.27 Å, 1 to 4 Bi at 2.08–2.73 Å
2) Ima2, 141.2 Å³ per formula unit, relative energy 0 meV/atom
   Ti: 6 O at 1.80–2.27 Å
   Bi: 5 to 6 O at 2.08–2.63 Å
   O: 0 to 2 Ti at 1.80–2.27 Å, 1 to 4 Bi at 2.08–2.63 Å

* * *

Mg6TiBi polymorphs

A) Amm2, 176.9 Å³ per formula unit, relative energy 7 meV/atom; a = 5.214 Å, b = 6.111 Å, c = 11.103 Å
   Mg (0.000, 0.247, 0.418): 8 Mg at 3.02–3.18 Å, 2 Ti at 3.15–3.18 Å, 2 Bi at 3.16 Å
   Mg (0.500, 0.761, 0.080): 8 Mg at 2.92–3.27 Å, 2 Ti at 3.15 Å, 2 Bi at 3.22 Å
   Mg (0.500, 0.000, 0.328): 10 Mg at 3.06–3.22 Å, 2 Ti at 3.15 Å
   Mg (0.500, 0.500, 0.337): 10 Mg at 3.06–3.27 Å, 2 Bi at 3.20 Å
   Ti (0.000, 0.000, 0.169): 2 Bi at 3.06 Å, 10 Mg at 3.15–3.18 Å
   Bi (0.000, 0.500, 0.170): 2 Ti at 3.06 Å, 10 Mg at 3.16–3.22 Å

B) Amm2, 176.7 Å³ per formula unit, relative energy 0 meV/atom; a = 5.084 Å, b = 6.422 Å, c = 10.828 Å
   Mg (0.000, 0.238, 0.079): 2 Ti at 3.06–3.24 Å, 8 Mg at 3.06–3.36 Å, 2 Bi at 3.21 Å
   Mg (0.000, 0.500, 0.836): 10 Mg at 3.12–3.17 Å, 2 Ti at 3.21 Å
   Mg (0.500, 0.247, 0.916): 2 Bi at 3.08–3.21 Å, 8 Mg at 3.10–3.25 Å, 2 Ti at 3.12 Å
   Mg (0.500, 0.500, 0.668): 10 Mg at 3.12–3.15 Å, 2 Bi at 3.21 Å
   Ti (0.000, 0.500, 0.335): 10 Mg at 3.06–3.24 Å, 2 Bi at 3.09 Å
   Bi (0.500, 0.500, 0.172): 10 Mg at 3.08–3.21 Å, 2 Ti at 3.09 Å

* * *

Bi2TiO5 polymorphs (±5 kJ/mol)

A) Cmc2_1, 120.4 Å³ per formula unit, energy above the lowest 5.0 kJ/mol; a = 15.878 Å, b = 5.532 Å, c = 5.485 Å
   Ti (0.000, 0.191, 0.235): 4 O at 1.79–1.85 Å
   Bi (0.669, 0.207, 0.264): 6 O at 2.14–2.72 Å
   O (0.595, 0.851, 0.164): 1 Ti at 1.79 Å, 2 Bi at 2.36–2.51 Å
   O (0.745, 0.026, 0.981): 4 Bi at 2.14–2.72 Å
   O (0.500, 0.410, 0.056): 2 Ti at 1.84 Å

B) P2_1/c, 121.5 Å³ per formula unit, energy above the lowest 18.4 kJ/mol; a = 3.933 Å, b = 10.926 Å, c = 11.314 Å, β = 91.1 °
   Ti (0.755, 0.368, 0.291): 5 O at 1.79–2.05 Å
   Bi (0.802, 0.710, 0.424): 7 O at 2.10–2.89 Å
   Bi (0.761, 0.051, 0.360): 7 O at 2.19–2.91 Å
   O (0.205, 0.107, 0.519): 4 Bi at 2.10–2.91 Å
   O (0.778, 0.320, 0.442): 1 Ti at 1.79 Å, 2 Bi at 2.25–2.78 Å
   O (0.770, 0.533, 0.239): 1 Ti at 1.90 Å, 3 Bi at 2.19–2.85 Å
   O (0.235, 0.736, 0.311): 1 Ti at 1.86 Å, 3 Bi at 2.16–2.79 Å
   O (0.268, 0.384, 0.267): 2 Ti at 1.94–2.05 Å, 2 Bi at 2.32–2.89 Å

C) P2_1/m, 107.7 Å³ per formula unit, energy above the lowest 0.0 kJ/mol; a = 3.973 Å, b = 9.886 Å, c = 5.484 Å, β = 90.1 °
   Ti (0.705, 0.750, 0.746): 6 O at 1.75–2.23 Å
   Bi (0.768, 0.076, 0.749): 6 O at 2.19–2.56 Å
   O (0.759, 0.601, 0.987): 1 Ti at 1.99 Å, 3 Bi at 2.19–2.56 Å
   O (0.242, 0.099, 0.497): 1 Ti at 2.01 Å, 3 Bi at 2.19–2.51 Å
   O (0.735, 0.250, 0.261): 2 Ti at 1.75–2.23 Å